Crystal structures of CaH16C4N8Cl2O4 (calculated, ±7 meV/atom)

1) P2_1, 424.8 Å³ per formula unit, energy above the lowest 303 meV/atom
   Ca: 4 O at 2.30–2.33 Å, 2 Cl at 2.73 Å
   H: 0 to 1 H at 0.74 Å, 0 to 1 N at 1.02 Å, 0 to 1 C at 1.10 Å, 0 to 1 O at 0.97 Å
   C: 1 to 2 N at 1.22–1.35 Å, 0 to 1 H at 1.10 Å, 0 to 1 O at 1.23 Å
   N: 0 to 2 H at 1.02 Å, 0 to 1 C at 1.22–1.35 Å, 0 to 1 N at 1.31 Å
   Cl: 1 Ca at 2.73 Å
   O: 0 to 2 H at 0.97 Å, 1 Ca at 2.30–2.33 Å, 0 to 1 C at 1.23 Å
2) P2_1/c, 354.6 Å³ per formula unit, energy above the lowest 0 meV/atom
   Ca: 4 O at 2.30–2.32 Å, 2 Cl at 2.75 Å
   H: 1 N at 1.01 Å
   C: 1 O at 1.26 Å, 2 N at 1.34 Å
   N: 2 H at 1.01 Å, 1 C at 1.34 Å
   Cl: 1 Ca at 2.75 Å
   O: 1 C at 1.26 Å, 1 Ca at 2.30–2.32 Å

Crystal structures of CaH16O10

A) Cc, 221.6 Å³ per formula unit, energy above the lowest 29 meV/atom; a = 10.042 Å, b = 8.193 Å, c = 10.898 Å, β = 98.7 °
   Ca: 7 O at 2.37–2.47 Å
   H: 1 O at 0.96–1.05 Å
   O: 0 to 1 O at 1.49 Å, 0 to 2 H at 0.96–1.05 Å, 0 to 1 Ca at 2.37–2.47 Å

B) P1, 204.1 Å³ per formula unit, energy above the lowest 17 meV/atom; a = 6.067 Å, b = 6.087 Å, c = 11.164 Å, α = 90.5 °, β = 98.0 °, γ = 90.1 °
   Ca: 8 O at 2.46–2.56 Å
   H: 1 O at 0.97–1.01 Å
   O: 0 to 1 O at 1.49 Å, 0 to 2 H at 0.97–1.01 Å, 0 to 1 Ca at 2.46–2.56 Å

C) P1, 220.6 Å³ per formula unit, energy above the lowest 38 meV/atom; a = 5.572 Å, b = 7.313 Å, c = 10.855 Å, α = 89.4 °, β = 89.3 °, γ = 86.1 °
   Ca: 6 to 8 O at 2.26–2.67 Å
   H: 1 O at 0.96–1.02 Å
   O: 0 to 2 H at 0.96–1.02 Å, 0 to 1 Ca at 2.26–2.67 Å, 0 to 1 O at 1.47 Å

D) P1, 210.1 Å³ per formula unit, energy above the lowest 26 meV/atom; a = 6.134 Å, b = 6.373 Å, c = 10.758 Å, α = 92.0 °, β = 91.2 °, γ = 90.0 °
   Ca: 8 O at 2.29–2.79 Å
   H: 1 O at 0.97–1.02 Å
   O: 0 to 2 H at 0.97–1.02 Å, 0 to 1 Ca at 2.29–2.79 Å, 0 to 1 O at 1.48–1.49 Å

E) P1, 212.0 Å³ per formula unit, energy above the lowest 26 meV/atom; a = 6.162 Å, b = 6.298 Å, c = 10.932 Å, α = 88.8 °, β = 89.8 °, γ = 88.8 °
   Ca: 8 O at 2.34–2.64 Å
   H: 1 O at 0.96–1.03 Å
   O: 0 to 1 O at 1.49 Å, 0 to 2 H at 0.96–1.03 Å, 0 to 1 Ca at 2.34–2.64 Å

F) C2/c, 205.3 Å³ per formula unit, energy above the lowest 0 meV/atom; a = 8.698 Å, b = 8.714 Å, c = 10.833 Å, β = 90.4 °
   Ca: 8 O at 2.47 Å
   H: 1 O at 0.98–1.00 Å
   O: 0 to 1 O at 1.49 Å, 0 to 2 H at 0.98–1.00 Å, 0 to 1 Ca at 2.47 Å

G) Pc, 205.3 Å³ per formula unit, energy above the lowest 27 meV/atom; a = 6.104 Å, b = 6.109 Å, c = 11.164 Å, β = 99.5 °
   Ca: 8 O at 2.42–2.55 Å
   H: 1 O at 0.96–1.03 Å
   O: 0 to 1 O at 1.50 Å, 0 to 2 H at 0.96–1.03 Å, 0 to 1 Ca at 2.42–2.55 Å

H) P1, 212.6 Å³ per formula unit, energy above the lowest 41 meV/atom; a = 6.109 Å, b = 6.642 Å, c = 10.533 Å, α = 90.5 °, β = 95.8 °, γ = 90.3 °
   Ca: 7 to 8 O at 2.26–2.62 Å
   H: 1 O at 0.96–1.04 Å
   O: 0 to 2 H at 0.96–1.04 Å, 0 to 1 Ca at 2.26–2.62 Å, 0 to 1 O at 1.48 Å

Crystal structures of CaH16P3N3O12 (±20 kJ/mol)

1) P2_1/c, 340.0 Å³ per formula unit, relative energy 546.0 kJ/mol
   Ca: 6 O at 2.27–2.39 Å
   P: 4 O at 1.48–1.64 Å
   H: 0 to 1 O at 0.97–1.00 Å, 0 to 1 N at 1.02–1.04 Å
   N: 4 H at 1.02–1.04 Å
   O: 0 to 2 H at 0.97–1.00 Å, 0 to 2 P at 1.48–1.64 Å, 0 to 1 Ca at 2.27–2.39 Å

2) P2_1/c, 331.4 Å³ per formula unit, relative energy 0.0 kJ/mol
   Ca: 6 O at 2.31–2.37 Å
   P: 4 O at 1.49–1.65 Å
   H: 0 to 1 N at 1.02–1.04 Å, 0 to 1 O at 0.97 Å
   N: 4 H at 1.02–1.04 Å
   O: 0 to 2 P at 1.49–1.65 Å, 0 to 1 Ca at 2.31–2.37 Å, 0 to 2 H at 0.97 Å

Crystal structures of CaH2 (±1.9 kJ/mol)

a) P6_3/mmc, 32.9 Å³ per formula unit, energy above the lowest 19.9 kJ/mol
   Ca: 11 H at 2.18–2.65 Å
   H: 5 Ca at 2.18–2.65 Å
   H: 6 Ca at 2.56 Å

b) Pnma, 35.0 Å³ per formula unit, energy above the lowest 0.0 kJ/mol
   Ca: 9 H at 2.23–2.60 Å
   H: 5 Ca at 2.37–2.60 Å
   H: 4 Ca at 2.23–2.27 Å